# Crystal structures (calculated, machine-learned potential, ±0.03 eV per atom)

### Li3MnCPO7
Space group P1 (No. 1), 52 atoms in the conventional cell
Cell: a = 6.631 Å, b = 8.649 Å, c = 9.743 Å, α = 90.97 °, β = 90.42 °, γ = 101.31 °
Li ×1 at 0.3524 0.0842 0.3200; neighbours 5 O at 1.93–2.26 Å
Li ×1 at 0.3530 0.0904 0.8219; neighbours 5 O at 1.97–2.30 Å
Li ×1 at 0.4383 0.3082 0.0833; neighbours 4 O at 1.93–2.12 Å
Li ×1 at 0.0213 0.2255 0.5868; neighbours 4 O at 1.97–2.09 Å
Li ×1 at 0.4193 0.3117 0.5994; neighbours 4 O at 1.89–2.05 Å
Li ×1 at 0.7306 0.3505 0.8545; neighbours 4 O at 2.01–2.19 Å
Li ×1 at 0.5878 0.6898 0.4124; neighbours 4 O at 1.88–1.97 Å
Li ×1 at 0.9797 0.7781 0.4169; neighbours 4 O at 1.95–2.08 Å
Li ×1 at 0.5874 0.6752 0.9034; neighbours 4 O at 1.90–2.01 Å
Li ×1 at 0.9722 0.7694 0.9129; neighbours 4 O at 1.99–2.04 Å
Li ×1 at 0.6442 0.9094 0.1810; neighbours 5 O at 1.89–2.28 Å
Li ×1 at 0.6496 0.9165 0.6788; neighbours 5 O at 1.95–2.32 Å
Mn ×1 at 0.9742 0.2508 0.0983; neighbours 5 O at 2.05–2.31 Å
Mn ×1 at 0.7328 0.3575 0.3954; neighbours 6 O at 2.07–2.68 Å
Mn ×1 at 0.2742 0.6497 0.1034; neighbours 5 O at 2.05–2.15 Å
Mn ×1 at 0.2704 0.6475 0.6148; neighbours 5 O at 2.06–2.19 Å
P ×1 at 0.2416 0.4167 0.3478; neighbours 4 O at 1.52–1.56 Å
P ×1 at 0.2329 0.4154 0.8441; neighbours 4 O at 1.53–1.55 Å
P ×1 at 0.7725 0.5772 0.1589; neighbours 4 O at 1.52–1.55 Å
P ×1 at 0.7681 0.5849 0.6576; neighbours 4 O at 1.52–1.55 Å
C ×1 at 0.7320 0.0222 0.4157; neighbours 3 O at 1.27–1.30 Å
C ×1 at 0.7237 0.0150 0.9177; neighbours 3 O at 1.27–1.30 Å
C ×1 at 0.2598 0.9839 0.0805; neighbours 3 O at 1.26–1.30 Å
C ×1 at 0.2697 0.9823 0.5820; neighbours 3 O at 1.27–1.29 Å
O ×1 at 0.7770 0.0630 0.5393; neighbours 1 C at 1.27 Å, 2 Li at 1.95–1.97 Å
O ×1 at 0.2377 0.1173 0.1356; neighbours 1 C at 1.30 Å, 2 Li at 1.98 Å, 1 Mn at 2.31 Å
O ×1 at 0.7751 0.0460 0.0453; neighbours 1 C at 1.30 Å, 1 Li at 1.89 Å, 1 Mn at 2.05 Å
O ×1 at 0.6632 0.1156 0.3322; neighbours 1 C at 1.30 Å, 2 Li at 2.03–2.28 Å, 1 Mn at 2.13 Å
O ×1 at 0.2470 0.1154 0.6338; neighbours 1 C at 1.28 Å, 3 Li at 1.89–1.99 Å
O ×1 at 0.6545 0.1134 0.8449; neighbours 1 C at 1.27 Å, 3 Li at 1.98–2.32 Å
O ×1 at 0.0368 0.3319 0.4040; neighbours 1 P at 1.52 Å, 1 Li at 2.01 Å, 1 Mn at 2.07 Å
O ×1 at 0.4042 0.3220 0.3895; neighbours 1 P at 1.53 Å, 2 Li at 2.05–2.12 Å, 1 Mn at 2.14 Å
O ×1 at 0.0259 0.3390 0.9041; neighbours 1 P at 1.53 Å, 1 Li at 2.03 Å, 1 Mn at 2.06 Å
O ×1 at 0.3994 0.3256 0.8880; neighbours 1 P at 1.53 Å, 3 Li at 1.93–2.19 Å
O ×1 at 0.7291 0.3979 0.1235; neighbours 1 P at 1.55 Å, 1 Li at 1.97 Å, 2 Mn at 2.26–2.68 Å
O ×1 at 0.2245 0.4186 0.1879; neighbours 1 P at 1.56 Å, 1 Li at 2.12 Å, 2 Mn at 2.14 Å
O ×1 at 0.7047 0.4112 0.6070; neighbours 1 P at 1.55 Å, 1 Li at 1.92 Å, 1 Mn at 2.12 Å
O ×1 at 0.2151 0.4144 0.6855; neighbours 1 P at 1.55 Å, 2 Li at 1.95–2.09 Å, 1 Mn at 2.11 Å
O ×1 at 0.7878 0.5894 0.3172; neighbours 1 P at 1.55 Å, 2 Li at 1.95–2.08 Å, 1 Mn at 2.12 Å
O ×1 at 0.3020 0.5890 0.3970; neighbours 1 P at 1.53 Å, 1 Li at 1.93 Å, 1 Mn at 2.19 Å
O ×1 at 0.7893 0.5830 0.8135; neighbours 1 P at 1.52 Å, 3 Li at 1.90–2.04 Å
O ×1 at 0.2947 0.5913 0.8898; neighbours 1 P at 1.55 Å, 1 Li at 1.94 Å, 1 Mn at 2.15 Å
O ×1 at 0.9693 0.6638 0.0939; neighbours 1 P at 1.52 Å, 1 Li at 2.00 Å, 1 Mn at 2.05 Å
O ×1 at 0.5977 0.6569 0.1089; neighbours 1 P at 1.54 Å, 2 Li at 2.01–2.24 Å, 1 Mn at 2.13 Å
O ×1 at 0.6009 0.6772 0.6142; neighbours 1 P at 1.55 Å, 2 Li at 1.97–2.12 Å, 1 Mn at 2.16 Å
O ×1 at 0.9670 0.6665 0.5901; neighbours 1 P at 1.53 Å, 1 Li at 1.95 Å, 1 Mn at 2.06 Å
O ×1 at 0.3450 0.8932 0.1574; neighbours 1 C at 1.30 Å, 2 Li at 1.97–2.26 Å, 1 Mn at 2.12 Å
O ×1 at 0.7489 0.8864 0.3666; neighbours 1 C at 1.29 Å, 3 Li at 1.88–2.01 Å
O ×1 at 0.3472 0.8907 0.6615; neighbours 1 C at 1.29 Å, 2 Li at 1.98–2.30 Å, 1 Mn at 2.11 Å
O ×1 at 0.2060 0.9456 0.9583; neighbours 1 C at 1.26 Å, 2 Li at 1.97–1.99 Å
O ×1 at 0.7405 0.8809 0.8659; neighbours 1 C at 1.28 Å, 3 Li at 1.91–2.02 Å
O ×1 at 0.2217 0.9431 0.4580; neighbours 1 C at 1.27 Å, 2 Li at 1.93–1.96 Å
Volume 137.0 Å³ per formula unit, formation energy -30.42 eV per formula unit

---

### Li3MnCPO7
Space group P-1 (No. 2), 26 atoms in the conventional cell
Cell: a = 5.740 Å, b = 6.403 Å, c = 8.366 Å, α = 104.30 °, β = 91.54 °, γ = 101.58 °
Li ×2 at 0.8304 0.8546 0.2292; neighbours 4 O at 1.88–2.24 Å
Li ×2 at 0.9703 0.4476 0.1999; neighbours 4 O at 1.89–1.98 Å
Li ×2 at 0.5317 0.3504 0.2549; neighbours 4 O at 1.86–2.21 Å
Mn ×2 at 0.3068 0.7961 0.4054; neighbours 6 O at 2.15–2.26 Å
P ×2 at 0.1872 0.2833 0.4506; neighbours 4 O at 1.52–1.56 Å
C ×2 at 0.3082 0.7539 0.0824; neighbours 3 O at 1.26–1.31 Å
O ×2 at 0.6966 0.2612 0.0709; neighbours 1 C at 1.26 Å, 2 Li at 1.86–1.89 Å
O ×2 at 0.4991 0.7816 0.1740; neighbours 1 C at 1.28 Å, 1 Li at 1.88 Å, 1 Mn at 2.25 Å
O ×2 at 0.1085 0.7355 0.1555; neighbours 1 C at 1.31 Å, 2 Li at 1.95–1.98 Å, 1 Mn at 2.26 Å
O ×2 at 0.2437 0.4419 0.3374; neighbours 1 P at 1.55 Å, 2 Li at 1.93–1.95 Å, 1 Mn at 2.15 Å
O ×2 at 0.3844 0.1457 0.4216; neighbours 1 P at 1.56 Å, 2 Mn at 2.16 Å, 1 Li at 2.21 Å
O ×2 at 0.9361 0.1395 0.3998; neighbours 1 P at 1.53 Å, 1 Li at 1.99 Å, 1 Mn at 2.19 Å
O ×2 at 0.7912 0.5931 0.3678; neighbours 1 P at 1.52 Å, 3 Li at 1.93–2.24 Å
Volume 145.5 Å³ per formula unit, formation energy -30.25 eV per formula unit

---

### Li5Mn2C2P2O14
Space group P1 (No. 1), 25 atoms in the conventional cell
Cell: a = 4.910 Å, b = 6.582 Å, c = 8.396 Å, α = 97.08 °, β = 94.19 °, γ = 93.83 °
Li ×1 at 0.3451 0.3159 0.7264; neighbours 4 O at 1.95–2.28 Å
Li ×1 at 0.2029 0.7606 0.7960; neighbours 4 O at 1.90–2.15 Å
Li ×1 at 0.7336 0.7696 0.2435; neighbours 4 O at 1.92–2.06 Å
Li ×1 at 0.7821 0.1639 0.2870; neighbours 4 O at 1.90–2.12 Å
Li ×1 at 0.2691 0.0515 0.0764; neighbours 4 O at 1.88–2.45 Å
Mn ×1 at 0.7943 0.0074 0.6484; neighbours 6 O at 2.12–2.43 Å
Mn ×1 at 0.1989 0.4946 0.3349; neighbours 6 O at 1.93–2.19 Å
P ×1 at 0.7286 0.4963 0.5759; neighbours 4 O at 1.51–1.56 Å
P ×1 at 0.2728 0.0021 0.4091; neighbours 4 O at 1.53–1.55 Å
C ×1 at 0.7195 0.9766 0.9554; neighbours 3 O at 1.28 Å
C ×1 at 0.2683 0.5102 0.0582; neighbours 3 O at 1.24–1.31 Å
O ×1 at 0.9699 0.9837 0.9225; neighbours 1 C at 1.28 Å, 2 Li at 1.88–2.15 Å, 1 Mn at 2.43 Å
O ×1 at 0.3032 0.5274 0.9151; neighbours 1 C at 1.24 Å, 2 Li at 2.00 Å
O ×1 at 0.5289 0.9716 0.8412; neighbours 1 C at 1.29 Å, 2 Li at 2.03–2.45 Å, 1 Mn at 2.18 Å
O ×1 at 0.7358 0.3278 0.6847; neighbours 1 P at 1.52 Å, 1 Li at 1.97 Å, 1 Mn at 2.14 Å
O ×1 at 0.8812 0.6950 0.6531; neighbours 1 P at 1.51 Å, 1 Li at 1.90 Å, 1 Mn at 2.13 Å
O ×1 at 0.1913 0.0782 0.5771; neighbours 1 P at 1.53 Å, 1 Li at 1.95 Å, 1 Mn at 2.12 Å
O ×1 at 0.4198 0.5294 0.5376; neighbours 1 P at 1.56 Å, 1 Mn at 1.93 Å, 1 Li at 2.28 Å
O ×1 at 0.5818 0.9703 0.4166; neighbours 1 P at 1.54 Å, 2 Li at 2.03–2.06 Å, 1 Mn at 2.12 Å
O ×1 at 0.8469 0.4250 0.4138; neighbours 1 P at 1.55 Å, 1 Li at 1.90 Å, 1 Mn at 1.94 Å
O ×1 at 0.2131 0.1610 0.2921; neighbours 1 P at 1.55 Å, 2 Li at 1.91–2.12 Å, 1 Mn at 2.19 Å
O ×1 at 0.1056 0.8038 0.3369; neighbours 1 P at 1.53 Å, 1 Li at 1.92 Å, 1 Mn at 2.11 Å
O ×1 at 0.4649 0.5416 0.1754; neighbours 1 C at 1.31 Å, 1 Li at 1.93 Å, 1 Mn at 1.97 Å
O ×1 at 0.6507 0.9792 0.1002; neighbours 1 C at 1.28 Å, 3 Li at 1.91–1.98 Å
O ×1 at 0.0361 0.4571 0.1117; neighbours 1 C at 1.30 Å, 1 Mn at 1.96 Å
Volume 267.8 Å³ per formula unit, formation energy -56.95 eV per formula unit

* * *

# Crystal structures (±0.03 eV/atom)

LiMnCPO7
Space group P2_1/c (No. 14), 44 atoms in the conventional cell
Cell: a = 5.014 Å, b = 6.126 Å, c = 16.397 Å, β = 93.46 °
Li ×4 at 0.7834 0.5506 0.1091
Mn ×4 at 0.2110 0.7911 0.1658
P ×4 at 0.2767 0.2844 0.2131
C ×4 at 0.2833 0.7360 0.0272
O ×4 at 0.0488 0.7679 0.0578
O ×4 at 0.6767 0.3134 0.0424
O ×4 at 0.4710 0.7635 0.0868
O ×4 at 0.2074 0.0897 0.1575
O ×4 at 0.1824 0.4808 0.1619
O ×4 at 0.8633 0.7735 0.2068
O ×4 at 0.5795 0.2976 0.2345
Volume 125.7 Å³ per formula unit, formation energy -2.022 eV/atom

Li2MnCPO7
Space group P1 (No. 1), 24 atoms in the conventional cell
Cell: a = 4.931 Å, b = 6.159 Å, c = 8.425 Å, α = 95.46 °, β = 95.21 °, γ = 93.10 °
Li ×1 at 0.6135 0.9722 0.2480
Li ×1 at 0.7235 0.5437 0.2451
Li ×1 at 0.2952 0.4291 0.7522
Li ×1 at 0.7808 0.1534 0.9136
Mn ×1 at 0.1817 0.2478 0.3391
Mn ×1 at 0.8298 0.7570 0.6705
P ×1 at 0.2680 0.7577 0.4221
P ×1 at 0.7363 0.2503 0.5811
C ×1 at 0.3035 0.2701 0.0545
C ×1 at 0.7071 0.7474 0.9484
O ×1 at 0.0507 0.2728 0.0707
O ×1 at 0.6182 0.7309 0.0825
O ×1 at 0.4637 0.2759 0.1924
O ×1 at 0.2327 0.9415 0.3099
O ×1 at 0.1034 0.5514 0.3391
O ×1 at 0.8401 0.1794 0.4177
O ×1 at 0.5734 0.7211 0.4393
O ×1 at 0.4397 0.3043 0.5539
O ×1 at 0.1599 0.8224 0.5822
O ×1 at 0.7658 0.0693 0.6916
O ×1 at 0.9152 0.4501 0.6633
O ×1 at 0.5553 0.6828 0.8125
O ×1 at 0.4123 0.2593 0.9260
O ×1 at 0.9398 0.8340 0.9281
Volume 126.6 Å³ per formula unit, formation energy -2.219 eV/atom